# Relaxed crystal structures (calculated, machine-learned potential, ±0.05 eV per atom)

ZnAuO3
Space group Amm2 (No. 38), 10 atoms in the conventional cell
Cell: a = 3.121 Å, b = 4.438 Å, c = 9.434 Å
Zn ×2 at 0.0000 0.5000 0.5225
Au ×2 at 0.5000 0.0000 0.3592
O ×2 at 0.0000 0.5000 0.7261
O ×2 at 0.5000 0.5000 0.3959
O ×2 at 0.0000 0.0000 0.4964
Volume 65.3 Å³ per formula unit, formation energy -2.41 eV per formula unit

---

OsAu3
Space group Pm-3m (No. 221), 4 atoms in the conventional cell
Cell: a = 4.016 Å
Os ×1 at 0.5000 0.5000 0.5000
Au ×3 at 0.5000 0.0000 0.0000
Volume 64.7 Å³ per formula unit, formation energy 2.64 eV per formula unit

---

Tm2OsAu
Space group Fm-3m (No. 225), 16 atoms in the conventional cell
Cell: a = 6.831 Å
Tm ×8 at 0.2500 0.2500 0.2500
Os ×4 at 0.0000 0.0000 0.0000
Au ×4 at 0.0000 0.5000 0.0000
Volume 79.7 Å³ per formula unit, formation energy -2.02 eV per formula unit

---

Au3P
Space group Fmm2 (No. 42), 16 atoms in the conventional cell
Cell: a = 5.689 Å, b = 7.400 Å, c = 6.791 Å
P ×4 at 0.0000 0.5000 0.4059
Au ×8 at 0.2500 0.2500 0.7819
Au ×4 at 0.5000 0.0000 0.0325
Volume 71.5 Å³ per formula unit, formation energy 1.20 eV per formula unit

---

AuP3
Space group C2/m (No. 12), 8 atoms in the conventional cell
Cell: a = 10.582 Å, b = 3.343 Å, c = 3.944 Å, β = 110.18 °
P ×4 at 0.2503 0.5000 0.1870
P ×2 at 0.5000 0.0000 0.0000
Au ×2 at 0.0000 0.0000 0.5000
Volume 65.5 Å³ per formula unit, formation energy 0.67 eV per formula unit

---

Au2P3
Space group C2/m (No. 12), 20 atoms in the conventional cell
Cell: a = 5.839 Å, b = 14.432 Å, c = 4.667 Å, β = 108.79 °
P ×4 at 0.6857 0.0000 0.4770
P ×8 at 0.3263 0.1213 0.8179
Au ×4 at 0.5000 0.3914 0.0000
Au ×4 at 0.2500 0.2500 0.5000
Volume 93.1 Å³ per formula unit, formation energy -0.29 eV per formula unit

---

AuPS
Space group Pbca (No. 61), 24 atoms in the conventional cell
Cell: a = 5.566 Å, b = 5.604 Å, c = 15.286 Å
P ×8 at 0.1033 0.0139 0.6734
Au ×8 at 0.9952 0.1214 0.8714
S ×8 at 0.5990 0.7780 0.0830
Volume 59.6 Å³ per formula unit, formation energy 0.01 eV per formula unit

---

Au3SnP7
Space group P2_1/m (No. 11), 22 atoms in the conventional cell
Cell: a = 6.281 Å, b = 10.919 Å, c = 6.402 Å, β = 108.83 °
Sn ×2 at 0.1903 0.2500 0.4562
P ×2 at 0.7653 0.2500 0.2123
P ×4 at 0.7010 0.5884 0.7920
P ×4 at 0.7816 0.4070 0.6952
P ×4 at 0.3338 0.9225 0.6668
Au ×4 at 0.8135 0.6029 0.1898
Au ×2 at 0.5683 0.2500 0.8144
Volume 207.8 Å³ per formula unit, formation energy -0.96 eV per formula unit